## Relaxed crystal structures (calculated, machine-learned potential, ±5 kJ/mol per atom)

Na3MgScSiS2O12
Space group Cc (No. 9), 240 atoms in the conventional cell
Cell: a = 15.459 Å, b = 8.875 Å, c = 21.765 Å, β = 90.49 °
Na ×4 at 0.5046 0.1366 0.7434
Na ×4 at 0.8240 0.2009 0.7747
Na ×4 at 0.6759 0.6502 0.4107
Na ×4 at 0.9751 0.6812 0.4216
Na ×4 at 0.8453 0.1428 0.0697
Na ×4 at 0.5128 0.1633 0.1040
Na ×4 at 0.5012 0.4969 0.5024
Na ×4 at 0.6670 0.9889 0.1699
Na ×4 at 0.8343 0.5240 0.8368
Mg ×4 at 0.5036 0.5078 0.6471
Mg ×4 at 0.6659 0.0081 0.3142
Mg ×4 at 0.8338 0.4853 0.9819
Sc ×4 at 0.9942 0.9860 0.3522
Sc ×4 at 0.6697 0.9944 0.0199
Sc ×4 at 0.8387 0.5030 0.6853
Si ×4 at 0.5021 0.8065 0.7494
Si ×4 at 0.8134 0.8526 0.4165
Si ×4 at 0.9866 0.3410 0.0819
S ×4 at 0.8507 0.8630 0.7414
S ×4 at 0.6483 0.3639 0.7534
S ×4 at 0.6693 0.2987 0.4150
S ×4 at 0.5175 0.8488 0.4156
S ×4 at 0.8300 0.7865 0.0845
S ×4 at 0.6827 0.3531 0.0788
O ×4 at 0.9993 0.1998 0.6904
O ×4 at 0.8891 0.9045 0.6830
O ×4 at 0.5925 0.4101 0.7031
O ×4 at 0.9898 0.7945 0.3120
O ×4 at 0.6104 0.5915 0.3128
O ×4 at 0.9140 0.1100 0.2918
O ×4 at 0.6697 0.2108 0.3590
O ×4 at 0.5540 0.9094 0.3588
O ×4 at 0.7520 0.8934 0.3591
O ×4 at 0.6610 0.7990 0.9691
O ×4 at 0.7682 0.0928 0.9800
O ×4 at 0.5706 0.1039 0.9688
O ×4 at 0.8202 0.6777 0.0355
O ×4 at 0.7174 0.3982 0.0194
O ×4 at 0.9269 0.3777 0.0226
O ×4 at 0.8266 0.2884 0.6449
O ×4 at 0.9370 0.5858 0.6424
O ×4 at 0.7341 0.5823 0.6289
O ×4 at 0.9124 0.1318 0.5781
O ×4 at 0.9945 0.8392 0.5874
O ×4 at 0.5917 0.6030 0.5821
O ×4 at 0.5917 0.3991 0.4165
O ×4 at 0.5198 0.6826 0.4151
O ×4 at 0.9106 0.9276 0.4155
O ×4 at 0.5840 0.0812 0.2506
O ×4 at 0.6573 0.8013 0.2513
O ×4 at 0.7717 0.0498 0.2501
O ×4 at 0.7593 0.8991 0.0844
O ×4 at 0.6865 0.1858 0.0857
O ×4 at 0.5783 0.9336 0.0810
O ×4 at 0.7460 0.6058 0.9188
O ×4 at 0.8249 0.3308 0.9143
O ×4 at 0.9290 0.5963 0.9214
O ×4 at 0.9131 0.4147 0.7516
O ×4 at 0.8315 0.7001 0.7436
O ×4 at 0.7355 0.4310 0.7505
Volume 248.8 Å³ per formula unit, formation energy −4819 kJ/mol

Mo2C4NO7
Space group P1 (No. 1), 56 atoms in the conventional cell
Cell: a = 8.104 Å, b = 10.464 Å, c = 11.097 Å, α = 116.34 °, β = 96.39 °, γ = 107.03 °
Mo ×1 at 0.2759 0.8925 0.5757
Mo ×1 at 0.7246 0.1156 0.4279
Mo ×1 at 0.4102 0.9296 0.1176
Mo ×1 at 0.5823 0.0828 0.8812
Mo ×1 at 0.2806 0.1092 0.4189
Mo ×1 at 0.7190 0.8980 0.5932
Mo ×1 at 0.3845 0.7197 0.2600
Mo ×1 at 0.6079 0.2865 0.7430
C ×1 at 0.7188 0.7531 0.0162
C ×1 at 0.2583 0.2641 0.0305
C ×1 at 0.6562 0.8160 0.9407
C ×1 at 0.3506 0.1873 0.0771
C ×1 at 0.7062 0.8066 0.8249
C ×1 at 0.3042 0.2006 0.1939
C ×1 at 0.9237 0.6772 0.7407
C ×1 at 0.1565 0.3119 0.1379
C ×1 at 0.7929 0.4547 0.2398
C ×1 at 0.2180 0.5283 0.7578
C ×1 at 0.7991 0.5395 0.1835
C ×1 at 0.2251 0.4501 0.8145
C ×1 at 0.7666 0.6865 0.0703
C ×1 at 0.2614 0.3155 0.9415
C ×1 at 0.7751 0.4320 0.3424
C ×1 at 0.1863 0.5407 0.6454
N ×1 at 0.8226 0.7372 0.7777
N ×1 at 0.1866 0.2781 0.2314
N ×1 at 0.8170 0.6124 0.1243
N ×1 at 0.2278 0.3719 0.8720
O ×1 at 0.3903 0.9434 0.3070
O ×1 at 0.5991 0.0535 0.6908
O ×1 at 0.0610 0.7783 0.4835
O ×1 at 0.9395 0.2341 0.5174
O ×1 at 0.3067 0.0812 0.5850
O ×1 at 0.6964 0.9356 0.4314
O ×1 at 0.4017 0.7910 0.4643
O ×1 at 0.5905 0.2075 0.5360
O ×1 at 0.3082 0.9045 0.7392
O ×1 at 0.6848 0.0833 0.2560
O ×1 at 0.4284 0.7524 0.1038
O ×1 at 0.5165 0.2461 0.8810
O ×1 at 0.3594 0.1307 0.2567
O ×1 at 0.6455 0.8709 0.7579
O ×1 at 0.1951 0.8595 0.0266
O ×1 at 0.7952 0.1660 0.9779
O ×1 at 0.5427 0.8905 0.9759
O ×1 at 0.4451 0.0983 0.0266
O ×1 at 0.0599 0.9985 0.3401
O ×1 at 0.9406 0.0053 0.6745
O ×1 at 0.2946 0.2932 0.4955
O ×1 at 0.6997 0.7127 0.5100
O ×1 at 0.1664 0.6005 0.1903
O ×1 at 0.8332 0.3772 0.8132
O ×1 at 0.4994 0.6031 0.2360
O ×1 at 0.5311 0.4261 0.7610
O ×1 at 0.1722 0.5570 0.5504
O ×1 at 0.7587 0.4022 0.4314
Volume 193.4 Å³ per formula unit, formation energy −1087 kJ/mol

K3H5P4O14
Space group Cc (No. 9), 104 atoms in the conventional cell
Cell: a = 17.081 Å, b = 8.890 Å, c = 10.834 Å, β = 128.78 °
K ×4 at 0.0027 0.4372 0.7495
K ×4 at 0.8486 0.0550 0.6170
K ×4 at 0.1533 0.0562 0.8874
P ×4 at 0.3242 0.1931 0.8112
P ×4 at 0.1775 0.6912 0.6918
P ×4 at 0.0334 0.7652 0.9797
P ×4 at 0.9658 0.7548 0.5139
H ×4 at 0.9975 0.0130 0.0084
H ×4 at 0.6731 0.1772 0.0494
H ×4 at 0.8254 0.6787 0.4503
H ×4 at 0.2512 0.9728 0.7337
H ×4 at 0.2493 0.4688 0.7678
O ×4 at 0.3282 0.1841 0.9518
O ×4 at 0.1732 0.6843 0.5511
O ×4 at 0.2638 0.0601 0.6912
O ×4 at 0.2363 0.5575 0.8100
O ×4 at 0.2841 0.3363 0.7149
O ×4 at 0.2162 0.8336 0.7890
O ×4 at 0.9340 0.6642 0.8628
O ×4 at 0.0659 0.6623 0.6367
O ×4 at 0.0106 0.9226 0.9132
O ×4 at 0.9872 0.9187 0.5759
O ×4 at 0.0703 0.7522 0.1448
O ×4 at 0.9290 0.7420 0.3500
O ×4 at 0.1019 0.6823 0.9510
O ×4 at 0.8979 0.6831 0.5476
Volume 320.6 Å³ per formula unit, formation energy −5406 kJ/mol

Y2AgHg
Space group Amm2 (No. 38), 8 atoms in the conventional cell
Cell: a = 3.630 Å, b = 7.272 Å, c = 7.273 Å
Y ×4 at 0.0000 0.2501 0.6245
Ag ×2 at 0.5000 0.0000 0.8734
Hg ×2 at 0.5000 0.5000 0.8757
Volume 96.0 Å³ per formula unit, formation energy −192 kJ/mol